# Crystal structures (computed, machine-learned potential, ±1.2 kcal/mol per atom)

Mg14YSn
Space group Amm2 (No. 38), 32 atoms in the conventional cell
Cell: a = 10.383 Å, b = 6.319 Å, c = 11.306 Å
Y ×2 at 0.5000 0.5000 0.6704; neighbours 2 Sn at 3.16 Å, 10 Mg at 3.22–3.25 Å
Mg ×2 at 0.0000 0.5000 0.6683; neighbours 12 Mg at 3.14–3.24 Å
Mg ×2 at 0.0000 0.0000 0.6698; neighbours 12 Mg at 3.15–3.27 Å
Mg ×4 at 0.5000 0.7548 0.4203; neighbours 8 Mg at 3.10–3.23 Å, 2 Sn at 3.15–3.32 Å, 2 Y at 3.22–3.25 Å
Mg ×4 at 0.0000 0.7476 0.4173; neighbours 12 Mg at 3.13–3.27 Å
Mg ×8 at 0.2441 0.7489 0.5811; neighbours 10 Mg at 3.14–3.25 Å, 1 Sn at 3.23 Å, 1 Y at 3.25 Å
Mg ×4 at 0.2442 0.0000 0.3330; neighbours 11 Mg at 3.14–3.25 Å, 1 Y at 3.23 Å
Mg ×4 at 0.2563 0.5000 0.3320; neighbours 11 Mg at 3.16–3.25 Å, 1 Sn at 3.17 Å
Sn ×2 at 0.5000 0.0000 0.6632; neighbours 10 Mg at 3.15–3.32 Å, 2 Y at 3.16 Å
Volume 370.9 Å³ per formula unit, formation energy -24 kcal/mol

TiTaFe4
Space group P-3m1 (No. 164), 12 atoms in the conventional cell
Cell: a = 4.817 Å, c = 7.829 Å
Ta ×2 at 0.3333 0.6667 0.9359; neighbours 12 Fe at 2.81 Å, 1 Ti at 2.95 Å, 3 Ta at 2.96 Å
Ti ×2 at 0.6667 0.3333 0.4407; neighbours 12 Fe at 2.78–2.83 Å, 3 Ti at 2.93 Å, 1 Ta at 2.95 Å
Fe ×1 at 0.0000 0.0000 0.0000; neighbours 6 Fe at 2.41 Å, 6 Ta at 2.83 Å
Fe ×1 at 0.0000 0.0000 0.5000; neighbours 6 Fe at 2.41 Å, 6 Ti at 2.82 Å
Fe ×6 at 0.8310 0.1690 0.7498; neighbours 6 Fe at 2.37–2.44 Å, 3 Ti at 2.78–2.83 Å, 3 Ta at 2.81 Å
Volume 78.7 Å³ per formula unit, formation energy -27 kcal/mol
Same arrangement of atoms: Be4NbMo, TaWFe4, ZrTiFe4, HfTaFe4

CsNbN2
Space group Fd-3m (No. 227), 32 atoms in the conventional cell, origin choice 2
Cell: a = 8.872 Å
Cs ×8 at 0.8750 0.8750 0.3750; neighbours 12 N at 3.68 Å
Nb ×8 at 0.3750 0.8750 0.3750; neighbours 4 N at 1.92 Å
N ×16 at 0.7500 0.2500 0.5000; neighbours 2 Nb at 1.92 Å, 6 Cs at 3.68 Å
Volume 87.3 Å³ per formula unit, formation energy -72 kcal/mol
Same arrangement of atoms: CsRuN2, CsNiO2, RbGaO2, RbNiO2

Dy2Fe14Ga3
Space group P6_3/mmc (No. 194), 38 atoms in the conventional cell
Cell: a = 8.540 Å, c = 8.305 Å
Dy ×2 at 0.0000 0.0000 0.7500; neighbours 18 Fe at 2.93–3.30 Å, 2 Dy at 4.15 Å
Dy ×2 at 0.3333 0.6667 0.2500; neighbours 14 Fe at 3.00–3.16 Å, 6 Ga at 3.22 Å
Ga ×6 at 0.5000 0.5000 0.0000; neighbours 10 Fe at 2.49–2.63 Å, 2 Dy at 3.22 Å
Fe ×4 at 0.3333 0.6667 0.8892; neighbours 10 Fe at 2.31–2.81 Å, 3 Ga at 2.63 Å, 1 Dy at 3.00 Å
Fe ×12 at 0.3225 0.3613 0.7500; neighbours 9 Fe at 2.42–3.42 Å, 2 Ga at 2.49 Å, 2 Dy at 2.93–3.07 Å
Fe ×12 at 0.1643 0.8357 0.0179; neighbours 7 Fe at 2.45–2.72 Å, 2 Ga at 2.49 Å, 3 Dy at 3.10–3.30 Å
Volume 262.3 Å³ per formula unit, formation energy -39 kcal/mol
Same arrangement of atoms: Er2Fe14Al3, Y2Fe14Al3

SrCrO4
Space group P2_1 (No. 4), 24 atoms in the conventional cell
Cell: a = 6.759 Å, b = 6.787 Å, c = 7.052 Å, β = 90.88 °
Sr ×2 at 0.5014 0.0127 0.8453; neighbours 8 O at 2.52–2.74 Å
Sr ×2 at 0.9980 0.9872 0.1549; neighbours 8 O at 2.53–2.72 Å
Cr ×2 at 0.4884 0.0175 0.3176; neighbours 4 O at 1.71–1.88 Å
Cr ×2 at 0.0108 0.9826 0.6823; neighbours 4 O at 1.71–1.88 Å
O ×2 at 0.3747 0.8585 0.5056; neighbours 1 O at 1.44 Å, 1 Cr at 1.88 Å, 1 Sr at 2.74 Å
O ×2 at 0.1217 0.1406 0.4924; neighbours 1 O at 1.44 Å, 1 Cr at 1.88 Å, 1 Sr at 2.72 Å
O ×2 at 0.3438 0.1495 0.1617; neighbours 1 Cr at 1.71 Å, 3 Sr at 2.58–2.68 Å
O ×2 at 0.1557 0.8510 0.8383; neighbours 1 Cr at 1.71 Å, 3 Sr at 2.58–2.68 Å
O ×2 at 0.1342 0.6210 0.1711; neighbours 1 Cr at 1.72 Å, 3 Sr at 2.57–2.65 Å
O ×2 at 0.3665 0.3794 0.8292; neighbours 1 Cr at 1.72 Å, 3 Sr at 2.57–2.65 Å
O ×2 at 0.0887 0.3474 0.5245; neighbours 1 O at 1.44 Å, 1 Cr at 1.84 Å, 1 Sr at 2.53 Å
O ×2 at 0.4150 0.6527 0.4748; neighbours 1 O at 1.44 Å, 1 Cr at 1.84 Å, 1 Sr at 2.52 Å
Volume 80.9 Å³ per formula unit, formation energy -273 kcal/mol

NaCdSb
Space group Pnma (No. 62), 12 atoms in the conventional cell
Cell: a = 7.896 Å, b = 4.696 Å, c = 8.434 Å
Na ×4 at 0.9859 0.2500 0.1787; neighbours 5 Sb at 3.17–3.40 Å, 6 Cd at 3.38–3.64 Å, 4 Na at 3.83–4.13 Å
Cd ×4 at 0.8500 0.2500 0.5769; neighbours 4 Sb at 2.86–2.95 Å, 6 Na at 3.38–3.64 Å, 2 Cd at 3.58 Å
Sb ×4 at 0.2228 0.2500 0.6058; neighbours 4 Cd at 2.86–2.95 Å, 5 Na at 3.17–3.40 Å
Volume 78.2 Å³ per formula unit, formation energy -28 kcal/mol